## Relaxed crystal structures (calculated, ±3 kJ/mol per atom)

### LaOF
Space group R-3m (No. 166), 18 atoms in the conventional cell
Cell: a = 4.031 Å, c = 20.098 Å
La ×6 at 0.0000 0.0000 0.7421
O ×6 at 0.6667 0.3333 0.9556
F ×6 at 0.0000 0.0000 0.8701
Volume 47.1 Å³ per formula unit, formation energy -1202 kJ/mol

### La5Sb4O12F3
Space group P4/ncc (No. 130), 96 atoms in the conventional cell, origin choice 2
Cell: a = 12.133 Å, c = 11.504 Å
La ×16 at 0.3963 0.0778 0.6057
La ×4 at 0.2500 0.2500 0.3516
Sb ×16 at 0.0497 0.7362 0.1294
O ×16 at 0.7255 0.5584 0.2563
O ×16 at 0.7290 0.9249 0.0265
O ×16 at 0.0499 0.5883 0.0652
F ×4 at 0.7500 0.7500 0.3717
F ×8 at 0.0546 0.5546 0.7500
Volume 423.3 Å³ per formula unit, formation energy -7003 kJ/mol

### PbLa2F8
Space group C2/m (No. 12), 22 atoms in the conventional cell
Cell: a = 14.379 Å, b = 3.997 Å, c = 5.889 Å, β = 112.61 °
La ×4 at 0.3281 0.5000 0.3262
Pb ×2 at 0.0000 0.5000 0.0000
F ×4 at 0.4004 0.0000 0.5466
F ×4 at 0.1759 0.5000 0.9527
F ×4 at 0.2914 0.5000 0.6876
F ×4 at 0.4736 0.5000 0.2282
Volume 156.2 Å³ per formula unit, formation energy -4092 kJ/mol

### RbLaF4
Space group Pnma (No. 62), 24 atoms in the conventional cell
Cell: a = 6.421 Å, b = 3.835 Å, c = 16.052 Å
Rb ×4 at 0.7765 0.2500 0.7986
La ×4 at 0.7518 0.7500 0.5589
F ×4 at 0.6348 0.7500 0.9634
F ×4 at 0.5001 0.2500 0.5565
F ×4 at 0.8928 0.2500 0.6309
F ×4 at 0.5942 0.7500 0.6899
Volume 98.8 Å³ per formula unit, formation energy -2306 kJ/mol

* * *

## Relaxed crystal structures (±0.03 eV per atom)

### Rb2LaF5
Space group Pnma (No. 62), 32 atoms in the conventional cell
Cell: a = 11.268 Å, b = 7.787 Å, c = 6.866 Å
Rb ×8; neighbours 9 F at 2.79–3.58 Å
La ×4; neighbours 7 F at 2.32–2.42 Å
F ×8; neighbours 2 La at 2.41 Å, 3 Rb at 2.86–3.58 Å
F ×4; neighbours 1 La at 2.32 Å, 4 Rb at 2.79–2.88 Å
F ×4; neighbours 1 La at 2.35 Å, 4 Rb at 2.79–2.88 Å
F ×4; neighbours 1 La at 2.33 Å, 4 Rb at 2.92–2.97 Å
Volume 150.6 Å³ per formula unit, formation energy -29.55 eV per formula unit

### LaSF
Space group P4/nmm (No. 129), 6 atoms in the conventional cell
Cell: a = 4.024 Å, c = 6.929 Å
La ×2; neighbours 4 F at 2.57 Å, 5 S at 2.92–2.96 Å
S ×2; neighbours 5 La at 2.92–2.96 Å
F ×2; neighbours 4 La at 2.57 Å
Volume 56.1 Å³ per formula unit, formation energy -10.27 eV per formula unit

### La2S2F
Space group C2/m (No. 12), 10 atoms in the conventional cell
Cell: a = 7.567 Å, b = 5.540 Å, c = 5.773 Å, β = 96.10 °
La ×4; neighbours 1 F at 2.37 Å, 5 S at 2.90–2.94 Å
S ×4; neighbours 5 La at 2.90–2.94 Å
F ×2; neighbours 2 La at 2.37 Å
Volume 120.3 Å³ per formula unit, formation energy -13.64 eV per formula unit

### LaSnF7
Space group P2_1/c (No. 14), 36 atoms in the conventional cell
Cell: a = 9.266 Å, b = 5.701 Å, c = 12.457 Å, β = 118.30 °
La ×4; neighbours 8 F at 2.31–2.48 Å
Sn ×4; neighbours 6 F at 1.95 Å
F ×4; neighbours 1 Sn at 1.96 Å, 1 La at 2.43 Å
F ×4; neighbours 1 Sn at 1.95 Å, 1 La at 2.48 Å
F ×4; neighbours 1 Sn at 1.95 Å, 1 La at 2.44 Å
F ×4; neighbours 1 Sn at 1.95 Å, 1 La at 2.48 Å
F ×4; neighbours 1 Sn at 1.96 Å, 1 La at 2.41 Å
F ×4; neighbours 1 Sn at 1.95 Å, 1 La at 2.44 Å
F ×4; neighbours 2 La at 2.31–2.33 Å
Volume 144.9 Å³ per formula unit, formation energy -31.33 eV per formula unit

### Sr2LaF7
Space group R3m (No. 160), 60 atoms in the conventional cell
Cell: a = 4.061 Å, c = 62.730 Å
Sr ×3; neighbours 8 F at 2.37–2.54 Å
Sr ×3; neighbours 7 F at 2.46–2.50 Å
Sr ×3; neighbours 8 F at 2.48–2.50 Å
Sr ×3; neighbours 8 F at 2.36–2.54 Å
La ×3; neighbours 11 F at 2.34–2.65 Å
La ×3; neighbours 10 F at 2.35–2.68 Å
F ×3; neighbours 4 Sr at 2.49 Å
F ×3; neighbours 3 Sr at 2.48 Å
F ×3; neighbours 4 Sr at 2.48–2.54 Å
F ×3; neighbours 4 Sr at 2.50–2.54 Å
F ×3; neighbours 3 Sr at 2.52 Å, 1 La at 2.65 Å
F ×3; neighbours 4 Sr at 2.46–2.50 Å
F ×3; neighbours 3 La at 2.34 Å
F ×3; neighbours 4 Sr at 2.48–2.50 Å
F ×3; neighbours 3 La at 2.65 Å
F ×3; neighbours 3 La at 2.35 Å
F ×3; neighbours 1 Sr at 2.36 Å, 3 La at 2.64 Å
F ×3; neighbours 1 Sr at 2.37 Å, 3 La at 2.60 Å
F ×3; neighbours 4 La at 2.47–2.68 Å
F ×3; neighbours 1 La at 2.51 Å, 3 Sr at 2.54 Å
Volume 149.4 Å³ per formula unit, formation energy -42.70 eV per formula unit

### LaZrF7
Space group P2_1 (No. 4), 18 atoms in the conventional cell
Cell: a = 6.331 Å, b = 5.860 Å, c = 8.497 Å, β = 102.32 °
La ×2; neighbours 8 F at 2.31–2.48 Å
Zr ×2; neighbours 6 F at 2.00–2.01 Å
F ×2; neighbours 2 La at 2.31–2.34 Å
F ×2; neighbours 1 Zr at 2.00 Å, 1 La at 2.40 Å
F ×2; neighbours 1 Zr at 2.01 Å, 1 La at 2.45 Å
F ×2; neighbours 1 Zr at 2.01 Å, 1 La at 2.47 Å
F ×2; neighbours 1 Zr at 2.00 Å, 1 La at 2.46 Å
F ×2; neighbours 1 Zr at 2.01 Å, 1 La at 2.48 Å
F ×2; neighbours 1 Zr at 2.01 Å, 1 La at 2.44 Å
Volume 154.0 Å³ per formula unit, formation energy -37.42 eV per formula unit

### LiF
Space group P6_3mc (No. 186), 4 atoms in the conventional cell
Cell: a = 3.066 Å, c = 4.784 Å
Li ×2; neighbours 4 F at 1.85 Å
F ×2; neighbours 4 Li at 1.85 Å
Volume 19.5 Å³ per formula unit, formation energy -6.38 eV per formula unit

### LiF
Space group Fm-3m (No. 225), 8 atoms in the conventional cell
Cell: a = 3.971 Å
Li ×4; neighbours 6 F at 1.99 Å
F ×4; neighbours 6 Li at 1.99 Å
Volume 15.7 Å³ per formula unit, formation energy -6.42 eV per formula unit